## Relaxed crystal structure (calculated, ±0.05 eV/atom)

RbH5P2O8
Space group P-1 (No. 2), 32 atoms in the conventional cell
Cell: a = 6.345 Å, b = 6.417 Å, c = 9.584 Å, α = 80.17 °, β = 79.49 °, γ = 74.56 °
Rb ×1 at 0.0000 0.0000 0.5000
Rb ×1 at 0.0000 0.0000 0.0000
P ×2 at 0.6280 0.7342 0.3009
P ×2 at 0.2640 0.3642 0.1974
H ×2 at 0.2869 0.6819 0.2389
H ×2 at 0.5695 0.0751 0.3193
H ×2 at 0.9160 0.4414 0.1757
H ×2 at 0.7046 0.6073 0.5142
H ×2 at 0.3862 0.2990 0.9799
O ×2 at 0.7313 0.6480 0.1605
O ×2 at 0.3460 0.2696 0.3365
O ×2 at 0.3806 0.7807 0.3278
O ×2 at 0.2142 0.6160 0.1736
O ×2 at 0.7435 0.5614 0.4176
O ×2 at 0.4396 0.2640 0.0754
O ×2 at 0.7002 0.9490 0.3089
O ×2 at 0.0456 0.3085 0.1814
Volume 183.4 Å³ per formula unit, formation energy -1.892 eV/atom

## Relaxed crystal structures (±1.2 kcal/mol per atom)

RbH2PO4
Space group Fdd2 (No. 43), 64 atoms in the conventional cell
Cell: a = 10.714 Å, b = 10.802 Å, c = 7.217 Å
Rb ×8; neighbours 8 O at 2.89–3.06 Å
P ×8; neighbours 4 O at 1.50–1.58 Å
H ×16; neighbours 1 O at 1.01 Å
O ×16; neighbours 1 H at 1.01 Å, 1 P at 1.58 Å, 2 Rb at 2.95–3.06 Å
O ×16; neighbours 1 P at 1.50 Å, 2 Rb at 2.89–2.96 Å
Volume 104.4 Å³ per formula unit, formation energy -380 kcal/mol

RbH4PO5
Space group P2_1/c (No. 14), 44 atoms in the conventional cell
Cell: a = 7.096 Å, b = 7.705 Å, c = 9.418 Å, β = 104.60 °
Rb ×4; neighbours 11 O at 2.85–3.76 Å
P ×4; neighbours 4 O at 1.49–1.58 Å
H ×4; neighbours 1 O at 0.99 Å
H ×4; neighbours 1 O at 0.98 Å
H ×4; neighbours 1 O at 0.97 Å
H ×4; neighbours 1 O at 0.99 Å
O ×4; neighbours 1 P at 1.51 Å, 1 Rb at 3.15 Å
O ×4; neighbours 1 H at 0.99 Å, 1 P at 1.58 Å, 3 Rb at 3.01–3.76 Å
O ×4; neighbours 1 H at 0.99 Å, 1 P at 1.58 Å, 2 Rb at 3.09 Å
O ×4; neighbours 1 P at 1.49 Å, 2 Rb at 2.85–3.06 Å
O ×4; neighbours 2 H at 0.97 Å, 3 Rb at 2.86–3.44 Å
Volume 124.6 Å³ per formula unit, formation energy -457 kcal/mol

RbH3P2O6
Space group P-1 (No. 2), 24 atoms in the conventional cell
Cell: a = 7.164 Å, b = 7.350 Å, c = 7.519 Å, α = 88.49 °, β = 64.46 °, γ = 62.77 °
Rb ×2; neighbours 10 O at 2.93–3.74 Å
P ×2; neighbours 3 O at 1.49–1.55 Å, 1 P at 2.17 Å
P ×2; neighbours 3 O at 1.50–1.58 Å, 1 P at 2.18 Å
H ×2; neighbours 1 O at 1.07 Å
H ×2; neighbours 1 O at 1.02 Å
H ×2; neighbours 1 O at 1.00 Å
O ×2; neighbours 1 P at 1.49 Å, 2 Rb at 3.05–3.06 Å
O ×2; neighbours 1 H at 1.07 Å, 1 P at 1.55 Å, 2 Rb at 3.06–3.23 Å
O ×2; neighbours 1 H at 1.02 Å, 1 P at 1.55 Å, 1 Rb at 3.30 Å
O ×2; neighbours 1 P at 1.50 Å, 2 Rb at 2.95–3.18 Å
O ×2; neighbours 1 P at 1.51 Å, 1 Rb at 2.93 Å
O ×2; neighbours 1 H at 1.00 Å, 1 P at 1.58 Å, 2 Rb at 3.15–3.74 Å
Volume 155.2 Å³ per formula unit, formation energy -521 kcal/mol

RbH2PO4
Space group P2_1/c (No. 14), 64 atoms in the conventional cell
Cell: a = 9.512 Å, b = 6.143 Å, c = 15.138 Å, β = 107.52 °
Rb ×4; neighbours 10 O at 2.94–3.69 Å
Rb ×4; neighbours 9 O at 2.93–3.58 Å
P ×4; neighbours 4 O at 1.50–1.59 Å
P ×4; neighbours 4 O at 1.50–1.59 Å
H ×4; neighbours 1 O at 1.00 Å
H ×4; neighbours 1 O at 1.00 Å
H ×4; neighbours 1 O at 1.01 Å
H ×4; neighbours 1 O at 1.01 Å
O ×4; neighbours 1 H at 1.00 Å, 1 P at 1.57 Å, 3 Rb at 2.95–3.56 Å
O ×4; neighbours 1 P at 1.50 Å, 2 Rb at 2.93–3.04 Å
O ×4; neighbours 1 P at 1.51 Å, 2 Rb at 2.94 Å
O ×4; neighbours 1 H at 1.01 Å, 1 P at 1.59 Å, 2 Rb at 3.01–3.06 Å
O ×4; neighbours 1 H at 1.00 Å, 1 P at 1.57 Å, 3 Rb at 2.95–3.58 Å
O ×4; neighbours 1 P at 1.50 Å, 3 Rb at 2.96–3.69 Å
O ×4; neighbours 1 H at 1.01 Å, 1 P at 1.59 Å, 2 Rb at 2.98–3.04 Å
O ×4; neighbours 1 P at 1.51 Å, 2 Rb at 2.93 Å
Volume 105.4 Å³ per formula unit, formation energy -379 kcal/mol

Rb3H4P3O12
Space group P-1 (No. 2), 44 atoms in the conventional cell
Cell: a = 8.609 Å, b = 9.314 Å, c = 9.479 Å, α = 118.86 °, β = 92.31 °, γ = 109.60 °
Rb ×2; neighbours 12 O at 2.85–3.67 Å
Rb ×2; neighbours 10 O at 2.86–3.73 Å
Rb ×2; neighbours 11 O at 2.87–3.72 Å
P ×2; neighbours 4 O at 1.48–1.61 Å
P ×2; neighbours 4 O at 1.49–1.60 Å
P ×2; neighbours 4 O at 1.48–1.62 Å
H ×2; neighbours 1 O at 0.98 Å
H ×2; neighbours 1 O at 0.98 Å
H ×2; neighbours 1 O at 0.97 Å
H ×2; neighbours 1 O at 0.98 Å
O ×2; neighbours 1 P at 1.48 Å, 2 Rb at 2.89 Å
O ×2; neighbours 2 P at 1.59–1.61 Å, 1 Rb at 3.12 Å
O ×2; neighbours 2 P at 1.60 Å, 2 Rb at 3.61–3.67 Å
O ×2; neighbours 1 P at 1.48 Å, 4 Rb at 2.88–3.61 Å
O ×2; neighbours 1 P at 1.49 Å, 3 Rb at 2.90–3.23 Å
O ×2; neighbours 1 P at 1.49 Å, 3 Rb at 2.88–3.27 Å
O ×2; neighbours 2 P at 1.60–1.62 Å, 1 Rb at 2.94 Å
O ×2; neighbours 1 P at 1.48 Å, 3 Rb at 2.87–2.97 Å
O ×2; neighbours 1 P at 1.48 Å, 3 Rb at 2.85–3.15 Å
O ×2; neighbours 2 H at 0.98 Å, 4 Rb at 3.17–3.72 Å
O ×2; neighbours 2 H at 0.97 Å, 3 Rb at 2.92–3.59 Å
O ×2; neighbours 1 O at 1.21 Å, 4 Rb at 3.17–3.73 Å
Volume 304.0 Å³ per formula unit, formation energy -1040 kcal/mol

Rb2H6PS3O3
Space group P2_1/c (No. 14), 60 atoms in the conventional cell
Cell: a = 9.010 Å, b = 12.649 Å, c = 9.073 Å, β = 114.66 °
Rb ×4; neighbours 4 O at 2.85–3.65 Å, 5 S at 3.32–3.47 Å
Rb ×4; neighbours 3 O at 2.96–3.55 Å, 7 S at 3.45–3.69 Å
P ×4; neighbours 3 S at 2.02 Å, 1 P at 2.24 Å
H ×4; neighbours 1 O at 0.97 Å
H ×4; neighbours 1 O at 0.98 Å
H ×4; neighbours 1 O at 0.97 Å
H ×4; neighbours 1 O at 0.97 Å
H ×4; neighbours 1 O at 0.98 Å
H ×4; neighbours 1 O at 0.97 Å
S ×4; neighbours 1 P at 2.02 Å, 4 Rb at 3.34–3.52 Å
S ×4; neighbours 1 P at 2.02 Å, 4 Rb at 3.32–3.64 Å
S ×4; neighbours 1 P at 2.02 Å, 4 Rb at 3.38–3.69 Å
O ×4; neighbours 2 H at 0.97 Å, 2 Rb at 2.85–3.55 Å
O ×4; neighbours 2 H at 0.97 Å, 2 Rb at 2.87–3.34 Å
O ×4; neighbours 2 H at 0.97 Å, 3 Rb at 2.96–3.65 Å
Volume 234.9 Å³ per formula unit, formation energy -388 kcal/mol